# Crystal structure (computed, from a machine-learned potential, ±0.03 eV per atom)

Cu2Ti4O
Space group F-43m (No. 216), 112 atoms in the conventional cell
Cell: a = 11.448 Å
Ti ×24 at 0.5000 0.5000 0.3196
Ti ×24 at 0.7500 0.7500 0.4337
Ti ×16 at 0.9166 0.9166 0.0834
Cu ×16 at 0.6300 0.6300 0.8700
Cu ×16 at 0.8351 0.8351 0.6649
O ×16 at 0.6247 0.6247 0.3753
Volume 93.8 Å³ per formula unit, formation energy -5.42 eV per formula unit

# Crystal structures

### CuTi3O8
Space group P-4m2 (No. 115), 12 atoms in the conventional cell
Cell: a = 3.783 Å, c = 9.310 Å
Ti ×1 at 0.0000 0.0000 0.0000
Ti ×2 at 0.0000 0.5000 0.2556
Cu ×1 at 0.5000 0.5000 0.5000
O ×2 at 0.0000 0.0000 0.2112
O ×2 at 0.5000 0.5000 0.7001
O ×2 at 0.0000 0.5000 0.4636
O ×2 at 0.5000 0.0000 0.9576
Volume 133.2 Å³ per formula unit, formation energy -28.98 eV per formula unit

### Cu3TiO4
Space group C2/m (No. 12), 16 atoms in the conventional cell
Cell: a = 11.624 Å, b = 2.938 Å, c = 5.623 Å, β = 104.07 °
Ti ×2 at 0.0000 0.5000 0.0000
Cu ×4 at 0.2370 0.5000 0.7781
Cu ×2 at 0.0000 0.0000 0.5000
O ×4 at 0.0742 0.5000 0.7155
O ×4 at 0.1006 0.0000 0.1548
Volume 93.1 Å³ per formula unit, formation energy -13.20 eV per formula unit

### CuTm2TiO6
Space group P-6m2 (No. 187), 10 atoms in the conventional cell
Cell: a = 3.596 Å, c = 10.972 Å
Tm ×2 at 0.3333 0.6667 0.2211
Ti ×1 at 0.0000 0.0000 0.5000
Cu ×1 at 0.6667 0.3333 0.0000
O ×2 at 0.0000 0.0000 0.3330
O ×2 at 0.6667 0.3333 0.8282
O ×1 at 0.3333 0.6667 0.5000
O ×1 at 0.3333 0.6667 0.0000
Volume 122.9 Å³ per formula unit, formation energy -29.91 eV per formula unit